Crystal structures (calculated, machine-learned potential, ±5 kJ/mol per atom)

### Zn3H7P2O12
Space group P2_12_12_1 (No. 19), 96 atoms in the conventional cell
Cell: a = 4.997 Å, b = 10.518 Å, c = 17.997 Å
Zn ×4 at 0.0251 0.8557 0.9992; neighbours 4 O at 1.89–1.98 Å
Zn ×4 at 0.4480 0.1405 0.0029; neighbours 4 O at 1.91–2.00 Å
Zn ×4 at 0.8114 0.2439 0.7441; neighbours 6 O at 2.00–2.25 Å
P ×4 at 0.9648 0.1062 0.9028; neighbours 4 O at 1.52–1.57 Å
P ×4 at 0.5040 0.9038 0.0941; neighbours 4 O at 1.51–1.57 Å
H ×4 at 0.3135 0.1160 0.7755; neighbours 1 O at 1.00 Å
H ×4 at 0.2385 0.3714 0.7878; neighbours 1 O at 0.98 Å
H ×4 at 0.0419 0.4769 0.7625; neighbours 1 O at 0.97 Å
H ×4 at 0.6831 0.4014 0.6373; neighbours 1 O at 0.98 Å
H ×4 at 0.8612 0.6040 0.3571; neighbours 1 O at 0.99 Å
H ×4 at 0.4138 0.3680 0.6790; neighbours 1 O at 0.97 Å
H ×4 at 0.9606 0.7434 0.3632; neighbours 1 O at 0.97 Å
O ×4 at 0.0832 0.9748 0.9181; neighbours 1 P at 1.53 Å, 1 Zn at 1.95 Å
O ×4 at 0.3448 0.0274 0.0806; neighbours 1 P at 1.54 Å, 1 Zn at 1.91 Å
O ×4 at 0.8723 0.6978 0.9585; neighbours 1 P at 1.57 Å, 2 Zn at 1.97 Å
O ×4 at 0.6028 0.3002 0.0413; neighbours 1 P at 1.57 Å, 2 Zn at 1.97–2.00 Å
O ×4 at 0.7920 0.9249 0.0713; neighbours 1 P at 1.51 Å, 1 Zn at 1.89 Å
O ×4 at 0.6616 0.1120 0.9156; neighbours 1 P at 1.53 Å, 1 Zn at 1.92 Å
O ×4 at 0.0263 0.1461 0.8235; neighbours 1 P at 1.52 Å, 1 Zn at 2.06 Å
O ×4 at 0.4765 0.8657 0.1748; neighbours 1 P at 1.51 Å, 1 Zn at 2.00 Å
O ×4 at 0.4873 0.0955 0.7510; neighbours 1 H at 1.00 Å, 1 Zn at 2.25 Å
O ×4 at 0.0974 0.3901 0.7516; neighbours 2 H at 0.97 Å, 1 Zn at 2.10 Å
O ×4 at 0.5870 0.3350 0.6646; neighbours 2 H at 0.97 Å, 1 Zn at 2.06 Å
O ×4 at 0.9471 0.6727 0.3284; neighbours 2 H at 0.97 Å, 1 Zn at 2.18 Å
Volume 236.5 Å³ per formula unit, formation energy -3890 kJ/mol

### Sn4SF6
Space group R3 (No. 146), 33 atoms in the conventional cell
Cell: a = 8.646 Å, c = 9.669 Å
Sn ×9 at 0.3291 0.1712 0.1728; neighbours 3 F at 2.05–2.75 Å, 1 S at 2.63 Å
Sn ×3 at 0.0000 0.0000 0.5141; neighbours 6 F at 2.15–2.60 Å
S ×3 at 0.0000 0.0000 0.0785; neighbours 3 Sn at 2.63 Å
F ×9 at 0.0054 0.2915 0.5898; neighbours 3 Sn at 2.05–2.75 Å
F ×9 at 0.9574 0.7932 0.3704; neighbours 2 Sn at 2.15–2.17 Å
Volume 208.6 Å³ per formula unit, formation energy -2086 kJ/mol

### Fe2Nb5VSe20
Space group P1 (No. 1), 28 atoms in the conventional cell
Cell: a = 6.878 Å, b = 9.861 Å, c = 10.612 Å, α = 116.78 °, β = 90.93 °, γ = 110.26 °
Nb ×1 at 0.1664 0.0883 0.3657; neighbours 8 Se at 2.61–2.75 Å
Nb ×1 at 0.6680 0.0924 0.3661; neighbours 8 Se at 2.61–2.71 Å
Nb ×1 at 0.3306 0.9097 0.6327; neighbours 8 Se at 2.61–2.76 Å
Nb ×1 at 0.8321 0.9046 0.6307; neighbours 8 Se at 2.62–2.72 Å
Nb ×1 at 0.8461 0.3588 0.9130; neighbours 6 Se at 2.42–2.71 Å
V ×1 at 0.6560 0.6482 0.0938; neighbours 6 Se at 2.38–2.64 Å
Fe ×1 at 0.2160 0.6576 0.1021; neighbours 6 Se at 2.39–2.51 Å
Fe ×1 at 0.2843 0.3449 0.8992; neighbours 6 Se at 2.38–2.51 Å
Se ×1 at 0.0371 0.8355 0.0909; neighbours 1 Fe at 2.51 Å, 1 V at 2.64 Å, 1 Nb at 2.71 Å
Se ×1 at 0.5362 0.8519 0.0856; neighbours 1 Fe at 2.44 Å, 1 V at 2.45 Å, 1 Nb at 2.71 Å
Se ×1 at 0.4550 0.1613 0.9098; neighbours 1 Fe at 2.51 Å, 2 Nb at 2.71 Å
Se ×1 at 0.9660 0.1430 0.9125; neighbours 1 Fe at 2.45 Å, 2 Nb at 2.53–2.72 Å
Se ×1 at 0.4724 0.2091 0.2483; neighbours 1 Se at 2.34 Å, 2 Nb at 2.65 Å
Se ×1 at 0.9726 0.2042 0.2458; neighbours 1 Se at 2.34 Å, 2 Nb at 2.64 Å
Se ×1 at 0.0259 0.7883 0.7506; neighbours 1 Se at 2.34 Å, 2 Nb at 2.65 Å
Se ×1 at 0.5280 0.7960 0.7530; neighbours 1 Se at 2.34 Å, 2 Nb at 2.64 Å
Se ×1 at 0.3124 0.8735 0.3587; neighbours 1 Fe at 2.48 Å, 3 Nb at 2.61–2.76 Å
Se ×1 at 0.8072 0.8738 0.3619; neighbours 1 V at 2.59 Å, 3 Nb at 2.62–2.72 Å
Se ×1 at 0.1871 0.1255 0.6395; neighbours 1 Fe at 2.51 Å, 3 Nb at 2.61–2.75 Å
Se ×1 at 0.6900 0.1216 0.6331; neighbours 4 Nb at 2.63–2.71 Å
Se ×1 at 0.5408 0.3359 0.5003; neighbours 1 Se at 2.34 Å, 2 Nb at 2.64 Å
Se ×1 at 0.0426 0.3350 0.4979; neighbours 1 Se at 2.34 Å, 2 Nb at 2.63–2.65 Å
Se ×1 at 0.9577 0.6608 0.4989; neighbours 1 Se at 2.34 Å, 2 Nb at 2.63 Å
Se ×1 at 0.4557 0.6630 0.5007; neighbours 1 Se at 2.34 Å, 2 Nb at 2.63–2.65 Å
Se ×1 at 0.8917 0.5265 0.1712; neighbours 1 Nb at 2.42 Å, 1 Fe at 2.47 Å, 1 V at 2.63 Å
Se ×1 at 0.3612 0.4942 0.1556; neighbours 2 Fe at 2.38–2.42 Å, 1 V at 2.38 Å
Se ×1 at 0.6104 0.4827 0.8382; neighbours 1 V at 2.40 Å, 1 Fe at 2.45 Å, 1 Nb at 2.64 Å
Se ×1 at 0.1505 0.5138 0.8440; neighbours 2 Fe at 2.39–2.43 Å, 1 Nb at 2.47 Å
Volume 590.0 Å³ per formula unit, formation energy -1869 kJ/mol